## Crystal structures (computed, ±1.2 kcal/mol per atom)

### LaCoSi3
Space group I4mm (No. 107), 10 atoms in the conventional cell
Cell: a = 4.163 Å, c = 9.638 Å
La ×2 at 0.0000 0.0000 0.0055; neighbours 12 Si at 3.05–3.23 Å, 5 Co at 3.31 Å, 4 La at 4.16 Å
Co ×2 at 0.5000 0.5000 0.1615; neighbours 5 Si at 2.28 Å, 5 La at 3.31 Å
Si ×2 at 0.0000 0.0000 0.4246; neighbours 1 Co at 2.28 Å, 4 Si at 2.61 Å, 4 La at 3.05 Å
Si ×4 at 0.5000 0.0000 0.2616; neighbours 2 Co at 2.29 Å, 2 Si at 2.61 Å, 4 La at 3.14–3.23 Å
Volume 83.5 Å³ per formula unit, formation energy -75 kcal/mol

### LaCoSi2
Space group Cmcm (No. 63), 16 atoms in the conventional cell
Cell: a = 4.223 Å, b = 16.576 Å, c = 4.087 Å
La ×4 at 0.0000 0.3919 0.7500; neighbours 10 Si at 3.12–3.27 Å, 5 Co at 3.18–3.49 Å, 6 La at 4.09–4.22 Å
Co ×4 at 0.0000 0.1813 0.7500; neighbours 5 Si at 2.30–2.40 Å, 5 La at 3.18–3.49 Å
Si ×4 at 0.0000 0.0428 0.7500; neighbours 1 Co at 2.30 Å, 2 Si at 2.49 Å, 6 La at 3.13–3.27 Å
Si ×4 at 0.5000 0.2499 0.7500; neighbours 4 Co at 2.34–2.40 Å, 4 La at 3.12–3.16 Å
Volume 71.5 Å³ per formula unit, formation energy -68 kcal/mol